Relaxed crystal structures (computed, from a machine-learned potential, ±0.03 eV/atom)

Pb7Br2O8
Space group P2_1 (No. 4), 34 atoms in the conventional cell
Cell: a = 5.813 Å, b = 19.411 Å, c = 7.030 Å, β = 113.83 °
Pb ×2 at 0.6771 0.0316 0.9629; neighbours 5 O at 2.43–2.70 Å, 3 Br at 3.29–3.35 Å
Pb ×2 at 0.0342 0.9949 0.6692; neighbours 4 O at 2.10–2.14 Å, 2 Br at 2.61–3.57 Å
Pb ×2 at 0.5824 0.8539 0.6866; neighbours 4 O at 2.25–2.54 Å, 1 Br at 3.69 Å
Pb ×2 at 0.2576 0.8755 0.0591; neighbours 4 O at 2.26–2.48 Å, 3 Br at 3.46–3.58 Å
Pb ×2 at 0.0847 0.1682 0.8190; neighbours 4 O at 2.36–2.45 Å, 1 Br at 3.30 Å
Pb ×2 at 0.4682 0.1493 0.5354; neighbours 4 O at 2.27–2.58 Å, 1 Br at 2.88 Å
Pb ×2 at 0.7829 0.2278 0.1816; neighbours 4 O at 2.04–2.08 Å
Br ×2 at 0.2925 0.0531 0.1952; neighbours 6 Pb at 2.88–3.57 Å
Br ×2 at 0.8848 0.9143 0.3452; neighbours 5 Pb at 2.61–3.69 Å
O ×2 at 0.7953 0.0760 0.6888; neighbours 4 Pb at 2.14–2.45 Å
O ×2 at 0.2840 0.0765 0.7018; neighbours 4 Pb at 2.10–2.44 Å
O ×2 at 0.3644 0.9384 0.8359; neighbours 4 Pb at 2.11–2.54 Å
O ×2 at 0.8720 0.9400 0.8450; neighbours 4 Pb at 2.12–2.48 Å
O ×2 at 0.0332 0.3002 0.1639; neighbours 3 Pb at 2.06–2.30 Å
O ×2 at 0.4931 0.2991 0.0617; neighbours 3 Pb at 2.08–2.45 Å
O ×2 at 0.8296 0.1939 0.4691; neighbours 3 Pb at 2.04–2.48 Å
O ×2 at 0.7333 0.1683 0.9271; neighbours 4 Pb at 2.05–2.70 Å
Volume 362.8 Å³ per formula unit, formation energy -0.930 eV/atom

Pb13Br6O10
Space group C2/c (No. 15), 116 atoms in the conventional cell
Cell: a = 16.301 Å, b = 7.106 Å, c = 23.790 Å, β = 98.24 °
Pb ×8 at 0.2338 0.6006 0.4378; neighbours 4 O at 2.31–2.52 Å, 3 Br at 3.39–3.57 Å
Pb ×8 at 0.0834 0.0731 0.6325; neighbours 3 O at 2.19–2.34 Å, 3 Br at 3.30–3.52 Å
Pb ×8 at 0.1759 0.4391 0.1504; neighbours 2 O at 2.18–2.26 Å, 4 Br at 3.05–3.42 Å
Pb ×4 at 0.0000 0.7721 0.7500; neighbours 2 O at 2.23 Å, 4 Br at 3.07–3.53 Å
Pb ×8 at 0.3947 0.2804 0.2082; neighbours 2 O at 2.16–2.22 Å, 3 Br at 2.96–3.76 Å
Pb ×8 at 0.0471 0.7551 0.5111; neighbours 4 O at 2.33–2.42 Å, 3 Br at 3.50–3.71 Å
Pb ×8 at 0.3653 0.4187 0.5825; neighbours 4 O at 2.29–2.84 Å, 3 Br at 3.38–3.69 Å
Br ×8 at 0.4686 0.9734 0.6302; neighbours 7 Pb at 2.96–3.71 Å
Br ×8 at 0.1869 0.8308 0.7508; neighbours 6 Pb at 3.05–3.76 Å
Br ×8 at 0.3387 0.1606 0.4607; neighbours 8 Pb at 3.06–3.57 Å
O ×8 at 0.3283 0.3450 0.0185; neighbours 4 Pb at 2.29–2.33 Å
O ×8 at 0.3047 0.3526 0.1355; neighbours 4 Pb at 2.16–2.52 Å
O ×8 at 0.0239 0.9935 0.8165; neighbours 4 Pb at 2.22–2.84 Å
O ×8 at 0.4910 0.4908 0.0586; neighbours 4 Pb at 2.19–2.38 Å
O ×8 at 0.1405 0.1919 0.0982; neighbours 4 Pb at 2.18–2.42 Å
Volume 681.8 Å³ per formula unit, formation energy -1.127 eV/atom

PbSbBrO2
Space group I4mm (No. 107), 10 atoms in the conventional cell
Cell: a = 3.845 Å, c = 12.821 Å
Sb ×2 at 0.5000 0.5000 0.1708; neighbours 4 O at 2.15 Å
Pb ×2 at 0.0000 0.0000 0.3614; neighbours 4 O at 2.43 Å, 4 Br at 3.26 Å
Br ×2 at 0.0000 0.0000 0.0013; neighbours 4 Pb at 3.26 Å
O ×4 at 0.5000 0.0000 0.2454; neighbours 2 Sb at 2.15 Å, 2 Pb at 2.43 Å
Volume 94.8 Å³ per formula unit, formation energy -1.260 eV/atom

Pb3Se2Br2O6
Space group C2/c (No. 15), 52 atoms in the conventional cell
Cell: a = 13.359 Å, b = 5.627 Å, c = 13.158 Å, β = 92.56 °
Pb ×4 at 0.0000 0.5652 0.7500; neighbours 6 O at 2.57–2.74 Å, 2 Br at 3.14 Å
Pb ×8 at 0.2041 0.0175 0.8553; neighbours 5 O at 2.47–2.74 Å, 3 Br at 3.04–3.33 Å
Se ×8 at 0.3923 0.5044 0.8818; neighbours 3 O at 1.67–1.74 Å
Br ×8 at 0.1404 0.4878 0.9454; neighbours 4 Pb at 3.04–3.33 Å
O ×8 at 0.3414 0.2795 0.8051; neighbours 1 Se at 1.74 Å, 3 Pb at 2.47–2.57 Å
O ×8 at 0.3602 0.7341 0.8015; neighbours 1 Se at 1.71 Å, 3 Pb at 2.51–2.74 Å
O ×8 at 0.0130 0.9487 0.8638; neighbours 1 Se at 1.67 Å, 2 Pb at 2.59–2.63 Å
Volume 247.0 Å³ per formula unit, formation energy -1.097 eV/atom

Pb4SiBr4O4
Space group P2_1/c (No. 14), 52 atoms in the conventional cell
Cell: a = 8.940 Å, b = 16.135 Å, c = 8.309 Å, β = 92.22 °
Si ×4 at 0.1303 0.8498 0.6432; neighbours 4 O at 1.62–1.64 Å
Pb ×4 at 0.3838 0.7414 0.9242; neighbours 2 O at 2.28 Å, 3 Br at 2.97–3.23 Å
Pb ×4 at 0.9387 0.7012 0.4927; neighbours 3 O at 2.28–2.83 Å, 4 Br at 2.94–3.58 Å
Pb ×4 at 0.6677 0.4828 0.6939; neighbours 2 O at 2.36–2.54 Å, 6 Br at 3.01–3.45 Å
Pb ×4 at 0.8475 0.9665 0.6437; neighbours 3 O at 2.48–2.60 Å, 5 Br at 3.06–3.34 Å
Br ×4 at 0.7729 0.8462 0.3674; neighbours 4 Pb at 2.94–3.58 Å
Br ×4 at 0.3736 0.1128 0.1161; neighbours 5 Pb at 3.09–3.33 Å
Br ×4 at 0.3146 0.6213 0.6604; neighbours 4 Pb at 2.97–3.40 Å
Br ×2 at 0.5000 0.0000 0.5000; neighbours 4 Pb at 3.01–3.33 Å
Br ×2 at 0.0000 0.0000 0.0000; neighbours 6 Pb at 3.26–3.45 Å
O ×4 at 0.7184 0.1591 0.2407; neighbours 1 Si at 1.64 Å, 2 Pb at 2.28–2.36 Å
O ×4 at 0.1443 0.7096 0.9862; neighbours 1 Si at 1.63 Å, 2 Pb at 2.28–2.34 Å
O ×4 at 0.9748 0.8273 0.7277; neighbours 1 Si at 1.62 Å, 3 Pb at 2.28–2.83 Å
O ×4 at 0.8784 0.0507 0.3980; neighbours 1 Si at 1.64 Å, 3 Pb at 2.48–2.54 Å
Volume 299.4 Å³ per formula unit, formation energy -1.543 eV/atom

SrPb2Br6O5
Space group P-1 (No. 2), 28 atoms in the conventional cell
Cell: a = 9.002 Å, b = 9.022 Å, c = 10.010 Å, α = 105.89 °, β = 106.31 °, γ = 101.60 °
Sr ×2 at 0.2474 0.7323 0.2253; neighbours 3 O at 2.47–2.62 Å, 6 Br at 3.09–3.86 Å
Pb ×2 at 0.7037 0.7443 0.5962; neighbours 2 O at 2.34–2.58 Å, 4 Br at 2.84–3.60 Å
Pb ×2 at 0.2505 0.2959 0.8856; neighbours 1 O at 2.29 Å, 4 Br at 2.79–3.46 Å
Br ×2 at 0.0557 0.3822 0.5954; neighbours 1 O at 1.83 Å
Br ×2 at 0.6130 0.9329 0.8869; neighbours 1 O at 1.81 Å
Br ×2 at 0.6384 0.3470 0.4785; neighbours 2 Pb at 2.84–3.32 Å, 1 Sr at 3.18 Å
Br ×2 at 0.6431 0.3702 0.0434; neighbours 2 Pb at 2.79–3.28 Å, 1 Sr at 3.09 Å
Br ×2 at 0.0846 0.3463 0.0884; neighbours 2 Pb at 2.83–3.60 Å, 2 Sr at 3.22–3.46 Å
Br ×2 at 0.6544 0.9265 0.4027; neighbours 2 Pb at 2.87–3.46 Å, 2 Sr at 3.42–3.86 Å
O ×2 at 0.8306 0.1680 0.2417; neighbours 1 O at 1.21 Å
O ×2 at 0.9174 0.0822 0.2408; neighbours 1 O at 1.21 Å
O ×2 at 0.9914 0.7165 0.2776; neighbours 1 Br at 1.83 Å, 1 Pb at 2.29 Å, 1 Sr at 2.49 Å
O ×2 at 0.2844 0.0131 0.2322; neighbours 1 Br at 1.81 Å, 1 Pb at 2.34 Å, 1 Sr at 2.47 Å
O ×2 at 0.4954 0.6328 0.3283; neighbours 1 Pb at 2.58 Å, 1 Sr at 2.62 Å
Volume 357.8 Å³ per formula unit, formation energy -0.687 eV/atom